# Crystal structure (calculated, ±3 kJ/mol per atom)

### K3WC4N4OF
Space group P-1 (No. 2), 28 atoms in the conventional cell
Cell: a = 7.909 Å, b = 8.083 Å, c = 8.446 Å, α = 94.62 °, β = 100.62 °, γ = 92.97 °
K ×2 at 0.7125 0.3239 0.5124; neighbours 4 N at 2.76–3.27 Å, 2 O at 2.83–2.97 Å
K ×2 at 0.8013 0.1515 0.0022; neighbours 2 F at 2.69 Å, 5 N at 2.79–3.47 Å
K ×2 at 0.2687 0.2760 0.7949; neighbours 1 F at 2.68 Å, 4 N at 2.80–2.85 Å, 1 O at 2.85 Å
W ×2 at 0.2568 0.2500 0.2869; neighbours 1 O at 1.73 Å, 1 F at 2.06 Å, 4 C at 2.15 Å
C ×2 at 0.6565 0.5322 0.8149; neighbours 1 N at 1.17 Å, 1 W at 2.16 Å
C ×2 at 0.0189 0.3674 0.2862; neighbours 1 N at 1.17 Å, 1 W at 2.15 Å
C ×2 at 0.4707 0.1143 0.2338; neighbours 1 N at 1.17 Å, 1 W at 2.16 Å
C ×2 at 0.8673 0.9844 0.6781; neighbours 1 N at 1.17 Å, 1 W at 2.16 Å
N ×2 at 0.8887 0.4310 0.2802; neighbours 1 C at 1.17 Å, 3 K at 2.77–3.08 Å
N ×2 at 0.3814 0.5943 0.1385; neighbours 1 C at 1.17 Å, 3 K at 2.79–3.20 Å
N ×2 at 0.0651 0.8837 0.3232; neighbours 1 C at 1.17 Å, 3 K at 2.76–3.12 Å
N ×2 at 0.5871 0.0390 0.2095; neighbours 1 C at 1.17 Å, 4 K at 2.82–3.47 Å
O ×2 at 0.3501 0.3170 0.4845; neighbours 1 W at 1.73 Å, 3 K at 2.83–2.97 Å
F ×2 at 0.8516 0.8264 0.9498; neighbours 1 W at 2.06 Å, 3 K at 2.68 Å
Volume 263.9 Å³ per formula unit, formation energy -1045 kJ/mol